## Crystal structure (calculated, ±0.03 eV per atom)

### RbSr2Br5
Space group P2_1/c (No. 14), 32 atoms in the conventional cell
Cell: a = 9.353 Å, b = 8.280 Å, c = 13.210 Å, β = 90.24 °
Rb ×4; neighbours 9 Br at 3.35–4.00 Å
Sr ×4; neighbours 8 Br at 3.11–3.26 Å
Sr ×4; neighbours 7 Br at 3.01–3.20 Å
Br ×4; neighbours 2 Sr at 3.01–3.08 Å, 3 Rb at 3.35–4.00 Å
Br ×4; neighbours 3 Sr at 3.07–3.26 Å, 2 Rb at 3.48–3.81 Å
Br ×4; neighbours 3 Sr at 3.12–3.21 Å, 2 Rb at 3.44–3.53 Å
Br ×4; neighbours 3 Sr at 3.11–3.20 Å, 2 Rb at 3.47–3.55 Å
Br ×4; neighbours 4 Sr at 3.07–3.22 Å
Volume 255.8 Å³ per formula unit, formation energy -18.97 eV per formula unit